## Relaxed crystal structures (calculated, machine-learned potential, ±0.05 eV/atom)

Pd2Sb
Space group Cmc2_1 (No. 36), 24 atoms in the conventional cell
Cell: a = 3.368 Å, b = 17.410 Å, c = 6.917 Å
Sb ×4; neighbours 9 Pd at 2.62–2.73 Å
Sb ×4; neighbours 9 Pd at 2.62–3.31 Å
Pd ×4; neighbours 5 Sb at 2.72–3.31 Å, 8 Pd at 2.88–3.37 Å
Pd ×4; neighbours 5 Sb at 2.66–2.80 Å, 7 Pd at 2.89–3.37 Å
Pd ×4; neighbours 4 Sb at 2.62–2.66 Å, 8 Pd at 2.88–3.37 Å
Pd ×4; neighbours 4 Sb at 2.62–2.75 Å, 9 Pd at 2.92–3.37 Å
Volume 50.7 Å³ per formula unit, formation energy -0.539 eV/atom

---

PdSbSe
Space group P2_13 (No. 198), 12 atoms in the conventional cell
Cell: a = 6.302 Å
Sb ×4; neighbours 3 Pd at 2.64 Å, 1 Se at 2.65 Å
Pd ×4; neighbours 3 Se at 2.60 Å, 3 Sb at 2.64 Å
Se ×4; neighbours 3 Pd at 2.60 Å, 1 Sb at 2.65 Å
Volume 62.6 Å³ per formula unit, formation energy -0.471 eV/atom
Same arrangement of atoms: RhSbTe, RhSbS, RhPSe, CoAsSe

---

Pd6SbSe
Space group R-3m (No. 166), 24 atoms in the conventional cell
Cell: a = 4.442 Å, c = 21.683 Å
Sb ×3; neighbours 14 Pd at 2.74–3.11 Å
Pd ×6; neighbours 3 Sb at 3.11 Å, 3 Se at 3.17 Å
Pd ×6; neighbours 1 Se at 2.66 Å, 3 Sb at 2.74 Å
Pd ×6; neighbours 3 Se at 2.71 Å, 1 Sb at 2.75 Å
Se ×3; neighbours 14 Pd at 2.66–3.17 Å
Volume 123.5 Å³ per formula unit, formation energy -0.281 eV/atom

---

## Relaxed crystal structures (±0.05 eV per atom)

### SmPdSb2
Space group P4/nmm (No. 129), 8 atoms in the conventional cell, origin choice 2
Cell: a = 4.381 Å, c = 9.660 Å
Sm ×2 at 0.2500 0.2500 0.7479
Sb ×2 at 0.7500 0.2500 0.0000
Sb ×2 at 0.2500 0.2500 0.3404
Pd ×2 at 0.7500 0.2500 0.5000
Volume 92.7 Å³ per formula unit, formation energy -3.93 eV per formula unit
Same arrangement of atoms: SmCoSb2, TmCuSb2, TbCuSb2, UCoAs2

### SmPdSb
Space group P6_3mc (No. 186), 6 atoms in the conventional cell
Cell: a = 4.564 Å, c = 7.445 Å
Sm ×2 at 0.0000 0.0000 0.4905
Sb ×2 at 0.3333 0.6667 0.2156
Pd ×2 at 0.3333 0.6667 0.8028
Volume 67.2 Å³ per formula unit, formation energy -3.76 eV per formula unit
Same arrangement of atoms: TmZnGa, ErZnTl, DyAuGe, GdCuSn

### SrPd2Sb2
Space group I4/mmm (No. 139), 10 atoms in the conventional cell
Cell: a = 4.596 Å, c = 10.850 Å
Sr ×2 at 0.0000 0.0000 0.0000
Sb ×4 at 0.5000 0.5000 0.8696
Pd ×4 at 0.5000 0.0000 0.7500
Volume 114.6 Å³ per formula unit, formation energy -4.14 eV per formula unit
Same arrangement of atoms: GdRu2Si2, SmNi2Ge2, YNi2Si2, HoRh2Si2